Relaxed crystal structures (computed, from a machine-learned potential, ±3 kJ/mol per atom)

### Na6MnSe4
Space group P6_3mc (No. 186), 22 atoms in the conventional cell
Cell: a = 9.328 Å, c = 7.172 Å
Na ×6 at 0.8525 0.7051 0.0393
Na ×6 at 0.4688 0.9376 0.8710
Mn ×2 at 0.6667 0.3333 0.7509
Se ×2 at 0.6667 0.3333 0.1054
Se ×6 at 0.8157 0.6314 0.6416
Volume 270.2 Å³ per formula unit, formation energy -1312 kJ/mol
Same arrangement of atoms: Na6FeS4, K6MnSe4, K6CdO4, Ba4Cl6O

### NaMnSe2
Space group P3m1 (No. 156), 4 atoms in the conventional cell
Cell: a = 3.917 Å, c = 7.401 Å
Na ×1 at 0.3333 0.6667 0.7601
Mn ×1 at 0.6667 0.3333 0.3358
Se ×1 at 0.6667 0.3333 0.0132
Se ×1 at 0.0000 0.0000 0.4919
Volume 98.3 Å³ per formula unit, formation energy -302 kJ/mol
Same arrangement of atoms: NaMnTe2, LiMnTe2

### Na2Mn2Se3
Space group C2/c (No. 15), 56 atoms in the conventional cell
Cell: a = 15.462 Å, b = 13.814 Å, c = 7.230 Å, β = 117.44 °
Na ×8 at 0.3977 0.4162 0.8605
Na ×4 at 0.0000 0.7203 0.7500
Na ×4 at 0.0000 0.4296 0.7500
Mn ×8 at 0.8158 0.2624 0.7389
Mn ×8 at 0.7903 0.4228 0.2041
Se ×8 at 0.8892 0.1139 0.9560
Se ×8 at 0.8678 0.7208 0.9510
Se ×8 at 0.8570 0.4247 0.9359
Volume 171.3 Å³ per formula unit, formation energy -767 kJ/mol


Relaxed crystal structure (±0.03 eV/atom)

Na3Mn4Te6
Space group C2/m (No. 12), 26 atoms in the conventional cell
Cell: a = 7.753 Å, b = 13.638 Å, c = 7.241 Å, β = 92.96 °
Na ×4 at 0.5000 0.8461 0.0000
Na ×2 at 0.5000 0.5000 0.0000
Mn ×8 at 0.3157 0.6598 0.6220
Te ×4 at 0.1237 0.5000 0.6975
Te ×8 at 0.3463 0.6725 0.2463
Volume 382.3 Å³ per formula unit, formation energy -0.704 eV/atom